# Crystal structures (calculated, from a machine-learned potential, ±0.03 eV/atom)

NaMg6BiO8
Space group P4/mmm (No. 123), 16 atoms in the conventional cell
Cell: a = 4.411 Å, c = 8.873 Å
Na ×1; neighbours 6 O at 2.17–2.21 Å
Mg ×1; neighbours 6 O at 2.21–2.24 Å
Mg ×1; neighbours 6 O at 2.20 Å
Mg ×4; neighbours 6 O at 1.99–2.44 Å
Bi ×1; neighbours 6 O at 2.21–2.27 Å
O ×2; neighbours 1 Na at 2.17 Å, 4 Mg at 2.21 Å, 1 Bi at 2.27 Å
O ×2; neighbours 6 Mg at 2.20–2.24 Å
O ×2; neighbours 4 Mg at 1.99–2.21 Å, 2 Na at 2.21 Å
O ×2; neighbours 4 Mg at 2.21–2.44 Å, 2 Bi at 2.21 Å
Volume 172.7 Å³ per formula unit, formation energy -2.454 eV/atom
Same arrangement of atoms: Mg6CrBiO8, Mg6CdCoO8, CaMg6CdO8, Mg6CoCrO8

---

Na6MgBi2O8
Space group P1 (No. 1), 17 atoms in the conventional cell
Cell: a = 6.106 Å, b = 6.115 Å, c = 6.581 Å, α = 90.14 °, β = 91.45 °, γ = 113.73 °
Na ×1; neighbours 6 O at 2.34–2.83 Å
Na ×1; neighbours 6 O at 2.28–2.63 Å
Na ×1; neighbours 5 O at 2.32–2.79 Å
Na ×1; neighbours 6 O at 2.26–2.91 Å
Na ×1; neighbours 5 O at 2.29–2.64 Å
Na ×1; neighbours 5 O at 2.26–2.52 Å
Mg ×1; neighbours 4 O at 1.95–2.02 Å
Bi ×1; neighbours 6 O at 2.18–2.90 Å
Bi ×1; neighbours 6 O at 2.07–2.28 Å
O ×1; neighbours 1 Mg at 1.95 Å, 1 Bi at 2.22 Å, 4 Na at 2.36–2.57 Å
O ×1; neighbours 1 Mg at 1.95 Å, 5 Na at 2.29–2.70 Å, 1 Bi at 2.32 Å
O ×1; neighbours 1 Bi at 2.07 Å, 5 Na at 2.26–2.50 Å
O ×1; neighbours 1 Mg at 2.02 Å, 1 Bi at 2.14 Å, 5 Na at 2.49–2.83 Å
O ×1; neighbours 1 Mg at 1.97 Å, 2 Bi at 2.14–2.90 Å, 3 Na at 2.33–2.91 Å
O ×1; neighbours 2 Bi at 2.18–2.28 Å, 4 Na at 2.33–2.51 Å
O ×1; neighbours 2 Bi at 2.09–2.36 Å, 3 Na at 2.28–2.34 Å
O ×1; neighbours 2 Bi at 2.07–2.60 Å, 4 Na at 2.26–2.79 Å
Volume 224.9 Å³ per formula unit, formation energy -1.613 eV/atom


# Crystal structures (±0.03 eV per atom)

Na2MgBi2O6
Space group P1 (No. 1), 11 atoms in the conventional cell
Cell: a = 5.587 Å, b = 5.618 Å, c = 6.052 Å, α = 79.28 °, β = 62.75 °, γ = 67.76 °
Na ×1 at 0.3871 0.5474 0.9883; neighbours 6 O at 2.23–2.95 Å
Na ×1 at 0.8017 0.4786 0.2812; neighbours 6 O at 2.37–2.62 Å
Mg ×1 at 0.0802 0.4553 0.6771; neighbours 5 O at 2.04–2.16 Å
Bi ×1 at 0.6275 0.9950 0.6689; neighbours 6 O at 2.08–2.17 Å
Bi ×1 at 0.3021 0.9816 0.3330; neighbours 6 O at 2.12–2.74 Å
O ×1 at 0.0170 0.7397 0.4128; neighbours 1 Mg at 2.09 Å, 2 Bi at 2.14–2.30 Å, 2 Na at 2.55–2.62 Å
O ×1 at 0.4289 0.7688 0.6126; neighbours 2 Bi at 2.12 Å, 2 Na at 2.33–2.42 Å
O ×1 at 0.7294 0.7168 0.9215; neighbours 1 Mg at 2.04 Å, 2 Bi at 2.08–2.71 Å, 2 Na at 2.29–2.45 Å
O ×1 at 0.8983 0.2165 0.6061; neighbours 1 Mg at 2.16 Å, 2 Bi at 2.17 Å, 2 Na at 2.37–2.91 Å
O ×1 at 0.2564 0.2496 0.9190; neighbours 1 Mg at 2.07 Å, 2 Bi at 2.08–2.74 Å, 2 Na at 2.23–2.53 Å
O ×1 at 0.4818 0.2467 0.4128; neighbours 1 Mg at 2.09 Å, 2 Bi at 2.13–2.30 Å, 2 Na at 2.37–2.95 Å
Volume 156.3 Å³ per formula unit, formation energy -17.33 eV per formula unit

Na6MgBi2O8
Space group P1 (No. 1), 17 atoms in the conventional cell
Cell: a = 5.644 Å, b = 5.898 Å, c = 7.040 Å, α = 93.85 °, β = 93.93 °, γ = 106.17 °
Na ×1 at 0.9677 0.2400 0.5999; neighbours 6 O at 2.32–2.81 Å
Na ×1 at 0.4305 0.7107 0.6304; neighbours 5 O at 2.25–2.36 Å
Na ×1 at 0.4847 0.2911 0.8551; neighbours 6 O at 2.36–2.59 Å
Na ×1 at 0.6344 0.6170 0.3358; neighbours 4 O at 2.20–2.37 Å
Na ×1 at 0.0754 0.7939 0.3190; neighbours 5 O at 2.35–2.67 Å
Na ×1 at 0.4664 0.1864 0.4428; neighbours 5 O at 2.30–2.86 Å
Mg ×1 at 0.5253 0.8457 0.0348; neighbours 5 O at 2.02–2.19 Å
Bi ×1 at 0.0070 0.2692 0.1269; neighbours 6 O at 2.10–2.82 Å
Bi ×1 at 0.9747 0.7660 0.8289; neighbours 6 O at 2.07–2.30 Å
O ×1 at 0.7306 0.0241 0.2816; neighbours 1 Mg at 2.07 Å, 1 Bi at 2.21 Å, 4 Na at 2.30–2.67 Å
O ×1 at 0.2358 0.4549 0.3675; neighbours 1 Bi at 2.10 Å, 5 Na at 2.22–2.47 Å
O ×1 at 0.1882 0.9648 0.6350; neighbours 1 Bi at 2.08 Å, 5 Na at 2.29–2.52 Å
O ×1 at 0.7458 0.5184 0.6248; neighbours 1 Bi at 2.07 Å, 5 Na at 2.25–2.47 Å
O ×1 at 0.7619 0.6124 0.0474; neighbours 2 Bi at 2.11–2.82 Å, 1 Mg at 2.17 Å, 3 Na at 2.20–2.48 Å
O ×1 at 0.2324 0.0186 0.0673; neighbours 1 Mg at 2.19 Å, 2 Bi at 2.24–2.30 Å, 3 Na at 2.36–2.86 Å
O ×1 at 0.7375 0.9876 0.8296; neighbours 1 Mg at 2.02 Å, 2 Bi at 2.12–2.67 Å, 3 Na at 2.33–2.59 Å
O ×1 at 0.2391 0.5849 0.8896; neighbours 1 Mg at 2.05 Å, 2 Bi at 2.10–2.71 Å, 3 Na at 2.25–2.81 Å
Volume 223.6 Å³ per formula unit, formation energy -27.38 eV per formula unit

NaMg14BiO16
Space group Pmmm (No. 47), 32 atoms in the conventional cell
Cell: a = 4.316 Å, b = 8.548 Å, c = 8.634 Å
Na ×1 at 0.0000 0.0000 0.5000; neighbours 6 O at 2.09–2.28 Å
Mg ×1 at 0.0000 0.5000 0.5000; neighbours 6 O at 1.99–2.16 Å
Mg ×1 at 0.0000 0.5000 0.0000; neighbours 6 O at 1.98–2.16 Å
Mg ×2 at 0.5000 0.0000 0.7293; neighbours 6 O at 1.98–2.34 Å
Mg ×2 at 0.5000 0.5000 0.7459; neighbours 6 O at 2.12–2.19 Å
Mg ×2 at 0.5000 0.2489 0.5000; neighbours 6 O at 2.13–2.17 Å
Mg ×2 at 0.5000 0.2643 0.0000; neighbours 6 O at 2.01–2.26 Å
Mg ×4 at 0.0000 0.2558 0.7380; neighbours 6 O at 2.06–2.26 Å
Bi ×1 at 0.0000 0.0000 0.0000; neighbours 6 O at 2.16–2.30 Å
O ×2 at 0.0000 0.2667 0.5000; neighbours 5 Mg at 1.99–2.16 Å, 1 Na at 2.28 Å
O ×2 at 0.0000 0.2686 0.0000; neighbours 5 Mg at 1.98–2.26 Å, 1 Bi at 2.30 Å
O ×4 at 0.5000 0.2494 0.7519; neighbours 6 Mg at 2.14–2.17 Å
O ×1 at 0.5000 0.0000 0.5000; neighbours 4 Mg at 1.98–2.13 Å, 2 Na at 2.16 Å
O ×1 at 0.5000 0.0000 0.0000; neighbours 2 Bi at 2.16 Å, 4 Mg at 2.26–2.34 Å
O ×1 at 0.5000 0.5000 0.5000; neighbours 6 Mg at 2.12–2.16 Å
O ×1 at 0.5000 0.5000 0.0000; neighbours 6 Mg at 2.01–2.19 Å
O ×2 at 0.0000 0.0000 0.7425; neighbours 1 Na at 2.09 Å, 4 Mg at 2.16–2.19 Å, 1 Bi at 2.22 Å
O ×2 at 0.0000 0.5000 0.7505; neighbours 6 Mg at 2.09–2.16 Å
Volume 318.5 Å³ per formula unit, formation energy -89.24 eV per formula unit

Na3MgBiO4
Space group Cm (No. 8), 18 atoms in the conventional cell
Cell: a = 11.955 Å, b = 6.233 Å, c = 3.645 Å, β = 104.97 °
Na ×4 at 0.2038 0.2369 0.1198; neighbours 4 O at 2.19–2.45 Å
Na ×2 at 0.0531 0.0000 0.4800; neighbours 6 O at 2.38–2.61 Å
Mg ×2 at 0.8865 0.0000 0.8420; neighbours 4 O at 1.95–2.03 Å
Bi ×2 at 0.9303 0.5000 0.5941; neighbours 3 O at 2.11–2.14 Å
O ×4 at 0.0056 0.2402 0.9399; neighbours 1 Mg at 2.03 Å, 1 Bi at 2.11 Å, 3 Na at 2.29–2.42 Å
O ×2 at 0.8273 0.0000 0.2918; neighbours 2 Mg at 1.95 Å, 3 Na at 2.19–2.61 Å
O ×2 at 0.7592 0.5000 0.6720; neighbours 1 Bi at 2.14 Å, 5 Na at 2.38–2.45 Å
Volume 131.2 Å³ per formula unit, formation energy -15.79 eV per formula unit

Na2MgBi2O6
Space group R3 (No. 146), 33 atoms in the conventional cell
Cell: a = 5.729 Å, c = 15.882 Å
Na ×3 at 0.0000 0.0000 0.0551; neighbours 6 O at 2.38–2.72 Å
Na ×3 at 0.6667 0.3333 0.2029; neighbours 6 O at 2.22–2.58 Å
Mg ×3 at 0.3333 0.6667 0.1729; neighbours 6 O at 2.15–2.20 Å
Bi ×3 at 0.0000 0.0000 0.3120; neighbours 6 O at 2.35–2.40 Å
Bi ×3 at 0.6667 0.3333 0.0210; neighbours 6 O at 2.09–2.10 Å
O ×9 at 0.0165 0.6033 0.0875; neighbours 2 Bi at 2.10–2.40 Å, 1 Mg at 2.15 Å, 2 Na at 2.38–2.58 Å
O ×9 at 0.5890 0.6290 0.2690; neighbours 2 Bi at 2.09–2.35 Å, 1 Mg at 2.20 Å, 2 Na at 2.22–2.72 Å
Volume 150.5 Å³ per formula unit, formation energy -17.33 eV per formula unit

Na4MgBi2O6
Space group P1 (No. 1), 13 atoms in the conventional cell
Cell: a = 5.050 Å, b = 5.842 Å, c = 7.363 Å, α = 85.19 °, β = 89.88 °, γ = 64.47 °
Na ×1 at 0.2037 0.4829 0.4843; neighbours 6 O at 2.36–2.69 Å
Na ×1 at 0.6470 0.6194 0.7589; neighbours 5 O at 2.34–2.54 Å
Na ×1 at 0.9333 0.0375 0.6391; neighbours 6 O at 2.33–2.94 Å
Na ×1 at 0.0681 0.8076 0.0627; neighbours 4 O at 2.29–2.45 Å
Mg ×1 at 0.7585 0.2972 0.2405; neighbours 4 O at 1.98–2.02 Å
Bi ×1 at 0.3144 0.2594 0.9326; neighbours 4 O at 2.04–2.83 Å
Bi ×1 at 0.5183 0.8818 0.3562; neighbours 4 O at 2.03–2.91 Å
O ×1 at 0.7291 0.4929 0.4539; neighbours 1 Mg at 1.99 Å, 1 Bi at 2.11 Å, 4 Na at 2.38–2.69 Å
O ×1 at 0.4184 0.0257 0.6019; neighbours 2 Bi at 2.03–2.83 Å, 4 Na at 2.34–2.65 Å
O ×1 at 0.1512 0.6127 0.7937; neighbours 1 Bi at 2.04 Å, 5 Na at 2.31–2.54 Å
O ×1 at 0.9024 0.9365 0.3431; neighbours 1 Mg at 1.99 Å, 1 Bi at 2.10 Å, 3 Na at 2.29–2.55 Å
O ×1 at 0.9014 0.2663 0.9839; neighbours 1 Mg at 2.02 Å, 1 Bi at 2.10 Å, 3 Na at 2.41–2.94 Å
O ×1 at 0.3397 0.3947 0.1826; neighbours 1 Mg at 1.98 Å, 2 Bi at 2.09–2.91 Å, 2 Na at 2.30–2.36 Å
Volume 195.2 Å³ per formula unit, formation energy -22.36 eV per formula unit

Na2MgBi2O6
Space group R3 (No. 146), 33 atoms in the conventional cell
Cell: a = 5.623 Å, c = 15.312 Å
Na ×3 at 0.6667 0.3333 0.3280; neighbours 6 O at 2.21–2.41 Å
Na ×3 at 0.0000 0.0000 0.1402; neighbours 6 O at 2.26–2.54 Å
Mg ×3 at 0.6667 0.3333 0.1513; neighbours 6 O at 2.16–2.20 Å
Bi ×3 at 0.3333 0.6667 0.2761; neighbours 6 O at 2.36–2.40 Å
Bi ×3 at 0.0000 0.0000 0.3270; neighbours 6 O at 2.09–2.14 Å
O ×9 at 0.3257 0.2557 0.2393; neighbours 2 Bi at 2.14–2.36 Å, 1 Mg at 2.20 Å, 2 Na at 2.21–2.26 Å
O ×9 at 0.4035 0.0242 0.0582; neighbours 2 Bi at 2.09–2.40 Å, 1 Mg at 2.16 Å, 2 Na at 2.41–2.54 Å
Volume 139.7 Å³ per formula unit, formation energy -16.92 eV per formula unit

NaMg14BiO16
Space group P4/mmm (No. 123), 32 atoms in the conventional cell
Cell: a = 8.578 Å, c = 4.322 Å
Na ×1 at 0.5000 0.5000 0.0000; neighbours 6 O at 2.16–2.25 Å
Mg ×2 at 0.5000 0.0000 0.0000; neighbours 6 O at 2.01–2.16 Å
Mg ×4 at 0.5000 0.7438 0.5000; neighbours 6 O at 2.09–2.20 Å
Mg ×4 at 0.0000 0.7330 0.5000; neighbours 6 O at 2.00–2.29 Å
Mg ×4 at 0.7385 0.7385 0.0000; neighbours 6 O at 2.06–2.24 Å
Bi ×1 at 0.0000 0.0000 0.0000; neighbours 6 O at 2.16–2.27 Å
O ×4 at 0.7624 0.5000 0.0000; neighbours 5 Mg at 2.04–2.17 Å, 1 Na at 2.25 Å
O ×4 at 0.7348 0.0000 0.0000; neighbours 5 Mg at 2.01–2.24 Å, 1 Bi at 2.27 Å
O ×4 at 0.7521 0.7521 0.5000; neighbours 6 Mg at 2.13–2.17 Å
O ×1 at 0.5000 0.5000 0.5000; neighbours 4 Mg at 2.09 Å, 2 Na at 2.16 Å
O ×2 at 0.5000 0.0000 0.5000; neighbours 6 Mg at 2.00–2.20 Å
O ×1 at 0.0000 0.0000 0.5000; neighbours 2 Bi at 2.16 Å, 4 Mg at 2.29 Å
Volume 318.0 Å³ per formula unit, formation energy -89.43 eV per formula unit
Same arrangement of atoms: Mg14TiVO16, KMg14CoO16, Mg14CoNbO16, Mg14CoVO16